Relaxed crystal structures (computed, machine-learned potential, ±4 kJ/mol per atom)

Mo5TeO16
Space group P2 (No. 3), 44 atoms in the conventional cell
Cell: a = 7.188 Å, b = 4.081 Å, c = 20.010 Å, β = 90.29 °
Te ×2 at 0.0778 0.9642 0.2452; neighbours 4 O at 1.83–2.26 Å
Mo ×2 at 0.2507 0.1018 0.0885; neighbours 6 O at 1.70–2.39 Å
Mo ×2 at 0.2486 0.0976 0.4090; neighbours 6 O at 1.70–2.39 Å
Mo ×2 at 0.7541 0.9149 0.0893; neighbours 6 O at 1.70–2.39 Å
Mo ×2 at 0.7529 0.9108 0.4125; neighbours 6 O at 1.70–2.39 Å
Mo ×2 at 0.5268 0.1033 0.2504; neighbours 6 O at 1.70–2.38 Å
O ×2 at 0.1937 0.0088 0.9996; neighbours 2 Mo at 1.86 Å
O ×2 at 0.1960 0.0060 0.4987; neighbours 2 Mo at 1.85–1.87 Å
O ×2 at 0.7531 0.4994 0.0909; neighbours 2 Mo at 1.70–2.39 Å
O ×2 at 0.7511 0.4952 0.4108; neighbours 2 Mo at 1.70–2.39 Å
O ×2 at 0.6842 0.0150 0.1834; neighbours 2 Mo at 1.80–1.99 Å
O ×2 at 0.6819 0.0136 0.3180; neighbours 2 Mo at 1.79–2.00 Å
O ×2 at 0.5009 0.0059 0.0727; neighbours 2 Mo at 1.87–1.89 Å
O ×2 at 0.4987 0.0009 0.4262; neighbours 2 Mo at 1.87 Å
O ×2 at 0.5155 0.5202 0.2504; neighbours 2 Mo at 1.70–2.38 Å
O ×2 at 0.0045 0.0027 0.1230; neighbours 2 Mo at 1.94 Å
O ×2 at 0.9996 0.9989 0.3815; neighbours 2 Mo at 1.91 Å
O ×2 at 0.2518 0.5172 0.0895; neighbours 2 Mo at 1.70–2.39 Å
O ×2 at 0.2506 0.5130 0.4077; neighbours 2 Mo at 1.70–2.39 Å
O ×2 at 0.3040 0.0164 0.1879; neighbours 1 Te at 2.01 Å, 2 Mo at 2.05 Å
O ×2 at 0.2986 0.0143 0.3093; neighbours 1 Te at 2.05 Å, 2 Mo at 2.06 Å
O ×2 at 0.0902 0.5172 0.2434; neighbours 2 Te at 1.83–2.26 Å
Volume 293.5 Å³ per formula unit, formation energy -3922 kJ/mol

---

Th2MoTe3O13
Space group P2_1/c (No. 14), 76 atoms in the conventional cell
Cell: a = 11.310 Å, b = 7.074 Å, c = 13.996 Å, β = 90.30 °
Th ×4 at 0.2518 0.1104 0.7476; neighbours 9 O at 2.39–2.78 Å
Th ×4 at 0.9203 0.7441 0.5027; neighbours 8 O at 2.34–2.57 Å
Te ×4 at 0.7659 0.2455 0.4796; neighbours 4 O at 1.85–2.23 Å
Te ×4 at 0.9426 0.1827 0.7462; neighbours 3 O at 1.87–1.89 Å
Te ×4 at 0.6123 0.7765 0.4973; neighbours 3 O at 1.86–1.92 Å
Mo ×4 at 0.5810 0.1321 0.7380; neighbours 4 O at 1.73–1.79 Å
O ×4 at 0.2619 0.2421 0.5899; neighbours 1 Te at 1.88 Å, 2 Th at 2.40–2.43 Å
O ×4 at 0.1153 0.9220 0.4755; neighbours 1 Te at 1.90 Å, 2 Th at 2.42–2.57 Å
O ×4 at 0.3684 0.9683 0.4762; neighbours 2 Te at 1.86–2.23 Å
O ×4 at 0.2263 0.8290 0.6471; neighbours 1 Te at 1.85 Å, 1 Th at 2.45 Å
O ×4 at 0.7280 0.6829 0.5859; neighbours 1 Te at 1.92 Å, 2 Th at 2.40–2.51 Å
O ×4 at 0.6452 0.1624 0.1871; neighbours 1 Mo at 1.78 Å, 1 Th at 2.43 Å
O ×4 at 0.9427 0.7164 0.1693; neighbours 1 Te at 1.89 Å, 2 Th at 2.36–2.78 Å
O ×4 at 0.9007 0.4248 0.4622; neighbours 1 Te at 2.00 Å, 2 Th at 2.34–2.40 Å
O ×4 at 0.6775 0.5659 0.2371; neighbours 1 Mo at 1.78 Å, 1 Th at 2.43 Å
O ×4 at 0.0683 0.1574 0.6581; neighbours 1 Te at 1.89 Å, 2 Th at 2.36–2.44 Å
O ×4 at 0.8969 0.4081 0.6870; neighbours 1 Te at 1.87 Å, 1 Th at 2.39 Å
O ×4 at 0.4464 0.4102 0.1735; neighbours 1 Mo at 1.79 Å, 1 Th at 2.44 Å
O ×4 at 0.5341 0.1694 0.8543; neighbours 1 Mo at 1.73 Å
Volume 279.9 Å³ per formula unit, formation energy -4268 kJ/mol

---

ThMoTe2O9
Space group C2/c (No. 15), 104 atoms in the conventional cell
Cell: a = 21.296 Å, b = 7.008 Å, c = 10.838 Å, β = 110.40 °
Th ×8 at 0.1525 0.8471 0.4766; neighbours 9 O at 2.28–2.85 Å
Te ×8 at 0.1087 0.3327 0.2828; neighbours 4 O at 1.84–2.37 Å
Te ×8 at 0.2638 0.0784 0.3338; neighbours 4 O at 1.85–2.27 Å
Mo ×8 at 0.0402 0.7866 0.0938; neighbours 5 O at 1.74–2.72 Å
O ×8 at 0.1832 0.1622 0.3827; neighbours 2 Te at 1.98–2.05 Å, 1 Th at 2.61 Å
O ×8 at 0.2465 0.8531 0.4081; neighbours 1 Te at 1.87 Å, 2 Th at 2.37–2.51 Å
O ×8 at 0.1537 0.3711 0.1624; neighbours 2 Te at 1.89–2.27 Å, 1 Th at 2.52 Å
O ×8 at 0.0766 0.9055 0.2479; neighbours 1 Mo at 1.78 Å, 1 Th at 2.48 Å
O ×8 at 0.2139 0.9991 0.1654; neighbours 1 Te at 1.85 Å, 1 Th at 2.28 Å
O ×8 at 0.0447 0.8542 0.5024; neighbours 2 Mo at 1.81–2.72 Å, 1 Th at 2.41 Å
O ×8 at 0.0940 0.7965 0.0023; neighbours 1 Mo at 1.76 Å, 1 Th at 2.85 Å
O ×8 at 0.1400 0.5471 0.3837; neighbours 1 Te at 1.84 Å, 1 Th at 2.31 Å
O ×8 at 0.0338 0.5502 0.1371; neighbours 1 Mo at 1.74 Å, 1 Te at 2.37 Å
Volume 189.5 Å³ per formula unit, formation energy -2679 kJ/mol

---

ThMo2O9
Space group P2_1/c (No. 14), 48 atoms in the conventional cell
Cell: a = 7.269 Å, b = 10.496 Å, c = 9.568 Å, β = 94.09 °
Th ×4 at 0.2753 0.5370 0.7567; neighbours 9 O at 2.37–2.67 Å
Mo ×4 at 0.3795 0.2326 0.9970; neighbours 4 O at 1.76–1.77 Å
Mo ×4 at 0.2037 0.6004 0.1775; neighbours 4 O at 1.76 Å
O ×4 at 0.4306 0.5704 0.2477; neighbours 1 Mo at 1.76 Å, 1 Th at 2.42 Å
O ×4 at 0.0481 0.4927 0.2480; neighbours 1 Mo at 1.77 Å, 1 Th at 2.37 Å
O ×4 at 0.1456 0.7571 0.2238; neighbours 1 Mo at 1.76 Å, 1 Th at 2.37 Å
O ×4 at 0.2359 0.1218 0.0765; neighbours 1 Mo at 1.77 Å, 1 Th at 2.40 Å
O ×4 at 0.4870 0.3357 0.1222; neighbours 1 Mo at 1.76 Å, 1 Th at 2.41 Å
O ×4 at 0.5523 0.1484 0.9135; neighbours 1 Mo at 1.77 Å, 1 Th at 2.43 Å
O ×4 at 0.1316 0.6134 0.5061; neighbours 1 Th at 2.67 Å
O ×4 at 0.1964 0.5819 0.9945; neighbours 1 Mo at 1.76 Å, 1 Th at 2.43 Å
O ×4 at 0.2502 0.3307 0.8774; neighbours 1 Mo at 1.76 Å, 1 Th at 2.47 Å
Volume 182.0 Å³ per formula unit, formation energy -2529 kJ/mol

---

ThMo2O11
Space group P2_1/c (No. 14), 56 atoms in the conventional cell
Cell: a = 7.996 Å, b = 10.081 Å, c = 10.067 Å, β = 90.86 °
Th ×4 at 0.7008 0.0356 0.7828; neighbours 9 O at 2.36–3.26 Å
Mo ×4 at 0.6018 0.7245 0.9951; neighbours 4 O at 1.75 Å
Mo ×4 at 0.7894 0.0937 0.1706; neighbours 5 O at 1.73–2.00 Å
O ×4 at 0.5716 0.0666 0.1880; neighbours 1 Mo at 1.77 Å, 1 Th at 2.43 Å
O ×4 at 0.8534 0.9284 0.2533; neighbours 1 O at 1.49 Å, 1 Mo at 1.93 Å
O ×4 at 0.7096 0.6186 0.1064; neighbours 1 Mo at 1.76 Å, 1 Th at 2.36 Å
O ×4 at 0.8250 0.0902 0.0011; neighbours 1 Mo at 1.73 Å, 1 Th at 2.46 Å
O ×4 at 0.8194 0.2560 0.2353; neighbours 1 Mo at 1.78 Å, 1 Th at 2.36 Å
O ×4 at 0.8426 0.1064 0.4891; neighbours 1 O at 1.21 Å, 1 Th at 3.26 Å
O ×4 at 0.4813 0.6281 0.8833; neighbours 1 Mo at 1.76 Å, 1 Th at 2.39 Å
O ×4 at 0.4679 0.8190 0.0939; neighbours 1 Mo at 1.75 Å, 1 Th at 2.36 Å
O ×4 at 0.7356 0.8335 0.9092; neighbours 1 Mo at 1.77 Å, 1 Th at 2.42 Å
O ×4 at 0.9982 0.9826 0.7551; neighbours 1 O at 1.49 Å, 1 Mo at 2.00 Å, 1 Th at 2.46 Å
O ×4 at 0.9797 0.1563 0.4934; neighbours 1 O at 1.21 Å
Volume 202.8 Å³ per formula unit, formation energy -2650 kJ/mol

---

ThMo2O8
Space group P-3 (No. 147), 99 atoms in the conventional cell
Cell: a = 17.397 Å, c = 6.224 Å
Th ×6 at 0.3338 0.9992 0.7477; neighbours 9 O at 2.40–2.49 Å
Th ×2 at 0.6667 0.3333 0.0032; neighbours 6 O at 2.29 Å
Th ×1 at 0.0000 0.0000 0.5000; neighbours 6 O at 2.29 Å
Mo ×6 at 0.1020 0.5036 0.2446; neighbours 4 O at 1.74–1.79 Å
Mo ×6 at 0.1684 0.7336 0.7350; neighbours 4 O at 1.74–1.79 Å
Mo ×6 at 0.2335 0.1665 0.7621; neighbours 4 O at 1.74–1.79 Å
O ×6 at 0.5437 0.2605 0.2181; neighbours 1 Mo at 1.79 Å, 1 Th at 2.29 Å
O ×6 at 0.5973 0.3860 0.7852; neighbours 1 Mo at 1.79 Å, 1 Th at 2.29 Å
O ×6 at 0.7627 0.7878 0.9837; neighbours 1 Mo at 1.76 Å, 1 Th at 2.43 Å
O ×6 at 0.0464 0.1236 0.2900; neighbours 1 Mo at 1.79 Å, 1 Th at 2.29 Å
O ×6 at 0.2056 0.8468 0.7163; neighbours 1 Mo at 1.74 Å, 1 Th at 2.48 Å
O ×6 at 0.8723 0.1806 0.7465; neighbours 1 Mo at 1.74 Å, 1 Th at 2.49 Å
O ×6 at 0.6380 0.0897 0.5057; neighbours 1 Mo at 1.76 Å, 1 Th at 2.43 Å
O ×6 at 0.6611 0.0886 0.9592; neighbours 1 Mo at 1.76 Å, 1 Th at 2.41 Å
O ×6 at 0.6882 0.5923 0.0462; neighbours 1 Mo at 1.75 Å, 1 Th at 2.40 Å
O ×6 at 0.2495 0.9898 0.4328; neighbours 1 Mo at 1.76 Å, 1 Th at 2.40 Å
O ×6 at 0.5370 0.5137 0.7830; neighbours 1 Mo at 1.74 Å, 1 Th at 2.48 Å
O ×6 at 0.5653 0.8879 0.4992; neighbours 1 Mo at 1.76 Å, 1 Th at 2.42 Å
Volume 181.3 Å³ per formula unit, formation energy -2756 kJ/mol